Polymorphs of Sr4MgMn2Cl2O6 (computed, from a machine-learned potential, ±7 meV/atom)

a) P-4m2, 277.4 Å³ per formula unit, energy above the lowest 22 meV/atom; a = 3.815 Å, c = 19.061 Å
   Sr: 4 to 9 O at 2.44–2.83 Å, 0 to 4 Cl at 3.02 Å
   Mn: 5 O at 1.93–2.01 Å
   Cl: 4 Sr at 3.02 Å
   O: 1 to 2 Mn at 1.93–2.01 Å, 4 to 5 Sr at 2.44–2.83 Å

b) P4mm, 265.1 Å³ per formula unit, energy above the lowest 0 meV/atom; a = 3.872 Å, c = 17.683 Å
   Sr: 0 to 9 O at 2.34–3.07 Å, 0 to 5 Cl at 2.89–3.54 Å
   Mg: 4 O at 2.08 Å
   Mn: 5 O at 1.96–2.07 Å
   Cl: 5 Sr at 2.89–3.54 Å
   O: 1 to 2 Mn at 1.96–2.07 Å, 2 to 5 Sr at 2.34–3.07 Å, 0 to 2 Mg at 2.08 Å

c) P-4m2, 238.5 Å³ per formula unit, energy above the lowest 25 meV/atom; a = 4.070 Å, c = 14.393 Å
   Sr: 4 to 9 O at 2.45–3.13 Å, 0 to 5 Cl at 3.07–3.11 Å
   Mg: 4 O at 2.16 Å
   Mn: 5 O at 2.04–2.43 Å, 1 Cl at 3.01 Å
   Cl: 1 Mn at 3.01 Å, 5 Sr at 3.07–3.11 Å
   O: 1 to 2 Mn at 2.04–2.43 Å, 4 to 5 Sr at 2.45–3.13 Å, 0 to 2 Mg at 2.16 Å

d) Pmm2, 272.2 Å³ per formula unit, energy above the lowest 30 meV/atom; a = 3.836 Å, b = 3.840 Å, c = 18.478 Å
   Sr: 4 to 9 O at 2.32–3.08 Å, 0 to 5 Cl at 3.01–3.69 Å
   Mg: 1 O at 1.81 Å, 2 Cl at 2.32 Å
   Mn: 3 to 5 O at 1.94–2.05 Å
   Cl: 1 to 4 Sr at 3.01–3.69 Å, 0 to 2 Mg at 2.32 Å
   O: 0 to 2 Mn at 1.94–2.05 Å, 2 to 5 Sr at 2.32–3.08 Å, 0 to 1 Mg at 1.81 Å

---

Crystal structure (±3 kJ/mol per atom)

SrVClO3
Space group Pnma (No. 62), 24 atoms in the conventional cell
Cell: a = 9.994 Å, b = 5.245 Å, c = 6.912 Å
Sr ×4 at 0.8074 0.2500 0.8999; neighbours 7 O at 2.56–3.25 Å, 4 Cl at 2.99–3.05 Å
V ×4 at 0.4583 0.2500 0.0542; neighbours 5 O at 1.61–1.94 Å, 2 V at 2.85 Å
Cl ×4 at 0.3936 0.7500 0.4320; neighbours 4 Sr at 2.99–3.05 Å
O ×4 at 0.8589 0.2500 0.2629; neighbours 1 V at 1.61 Å, 3 Sr at 2.56–3.25 Å
O ×8 at 0.3979 0.5080 0.9049; neighbours 2 V at 1.81–1.94 Å, 2 Sr at 2.66–2.76 Å
Volume 90.6 Å³ per formula unit, formation energy -1609 kJ/mol

---

Polymorphs of SrCl2O6 (±6 kJ/mol)

A) P1, 164.8 Å³ per formula unit, relative energy 346.1 kJ/mol; a = 4.099 Å, b = 6.462 Å, c = 6.987 Å, α = 97.9 °, β = 105.0 °, γ = 108.3 °
   Sr: 7 O at 2.43–3.34 Å, 4 Cl at 3.27–3.73 Å
   Cl: 1 O at 1.73 Å, 2 Sr at 3.27–3.73 Å
   O: 1 O at 1.21–1.43 Å, 0 to 1 Cl at 1.73 Å, 0 to 2 Sr at 2.43–3.34 Å
B) Fdd2, 132.4 Å³ per formula unit, relative energy 54.1 kJ/mol; a = 11.421 Å, b = 12.511 Å, c = 7.415 Å
   Sr: 10 O at 2.56–3.10 Å, 6 Cl at 3.51–3.75 Å
   Cl: 3 O at 1.47–1.50 Å, 3 Sr at 3.51–3.75 Å
   O: 1 Cl at 1.47–1.50 Å, 1 to 2 Sr at 2.56–3.10 Å
C) P-1, 213.7 Å³ per formula unit, relative energy 0.0 kJ/mol; a = 4.375 Å, b = 4.383 Å, c = 12.917 Å, α = 86.4 °, β = 84.6 °, γ = 60.1 °
   Sr: 6 Cl at 2.88 Å
   Cl: 3 Sr at 2.88 Å
   O: 1 O at 1.19–1.21 Å

---

Polymorphs of Sr10P6ClO24F (±6 kcal/mol)

a) P2_1/m, 593.6 Å³ per formula unit, energy above the lowest 0.0 kcal/mol; a = 9.752 Å, b = 7.208 Å, c = 16.891 Å, β = 90.0 °
   Sr: 6 to 9 O at 2.41–2.93 Å, 0 to 2 Cl at 3.04–3.08 Å, 0 to 1 F at 2.39 Å
   P: 4 O at 1.54 Å
   Cl: 6 Sr at 3.04–3.08 Å
   O: 1 P at 1.54 Å, 3 Sr at 2.41–2.93 Å
   F: 3 Sr at 2.39 Å
b) P3, 593.6 Å³ per formula unit, energy above the lowest 6.0 kcal/mol; a = 9.746 Å, c = 7.217 Å
   Sr: 6 to 9 O at 2.43–3.28 Å, 0 to 1 Cl at 2.88–3.28 Å, 0 to 1 F at 2.45 Å
   P: 4 O at 1.53 Å
   Cl: 6 Sr at 2.88–3.28 Å
   O: 1 P at 1.53 Å, 3 to 4 Sr at 2.43–3.28 Å
   F: 3 Sr at 2.45 Å